Relaxed crystal structures (calculated, ±0.05 eV/atom)

Sc2Te3
Space group Immm (No. 71), 10 atoms in the conventional cell
Cell: a = 4.055 Å, b = 5.801 Å, c = 12.467 Å
Sc ×4; neighbours 6 Te at 2.88–2.90 Å, 7 Sc at 4.05–4.13 Å
Te ×2; neighbours 4 Sc at 2.88 Å
Te ×4; neighbours 4 Sc at 2.89 Å
Volume 146.6 Å³ per formula unit, formation energy -1.389 eV/atom

LuCo4In
Space group F-43m (No. 216), 24 atoms in the conventional cell
Cell: a = 6.997 Å
Lu ×4; neighbours 12 Co at 2.90 Å, 4 In at 3.03 Å
In ×4; neighbours 12 Co at 2.90 Å, 4 Lu at 3.03 Å
Co ×16; neighbours 6 Co at 2.47 Å, 3 In at 2.90 Å, 3 Lu at 2.90 Å
Volume 85.6 Å³ per formula unit, formation energy -0.213 eV/atom